Crystal structures (computed, machine-learned potential, ±0.05 eV/atom)

NdCoGa
Space group Pnma (No. 62), 12 atoms in the conventional cell
Cell: a = 7.338 Å, b = 4.498 Å, c = 6.726 Å
Nd ×4 at 0.4683 0.2500 0.1857; neighbours 6 Co at 2.84–3.73 Å, 7 Ga at 3.08–4.01 Å, 8 Nd at 3.39–4.81 Å
Ga ×4 at 0.3112 0.2500 0.6142; neighbours 4 Co at 2.46–2.56 Å, 7 Nd at 3.08–4.01 Å
Co ×4 at 0.6430 0.2500 0.5622; neighbours 4 Ga at 2.46–2.56 Å, 6 Nd at 2.84–3.73 Å, 2 Co at 3.19 Å
Volume 55.5 Å³ per formula unit, formation energy -0.512 eV/atom

---

Zn3Si3Sb2O12
Space group P1 (No. 1), 80 atoms in the conventional cell
Cell: a = 9.772 Å, b = 10.532 Å, c = 11.523 Å, α = 110.74 °, β = 104.88 °, γ = 103.56 °
Zn: neighbours 4 to 6 O at 1.86–2.32 Å
Si: neighbours 4 O at 1.57–1.71 Å, 0 to 1 Sb at 2.81 Å
Sb: neighbours 3 to 5 O at 1.93–2.44 Å, 0 to 1 Si at 2.81 Å
O: neighbours 1 Si at 1.57–1.71 Å, 0 to 1 Sb at 1.93–2.44 Å, 0 to 2 Zn at 1.86–2.32 Å
Volume 250.0 Å³ per formula unit, formation energy -2.192 eV/atom

---

KSb5O13
Space group P2_1/m (No. 11), 38 atoms in the conventional cell
Cell: a = 5.518 Å, b = 16.730 Å, c = 5.526 Å, β = 107.15 °
K ×2 at 0.6270 0.7500 0.3695; neighbours 7 O at 2.63–2.78 Å
Sb ×4 at 0.8854 0.5773 0.1143; neighbours 6 O at 1.91–2.06 Å
Sb ×2 at 0.5000 0.5000 0.5000; neighbours 6 O at 1.89–2.04 Å
Sb ×4 at 0.7320 0.3616 0.2687; neighbours 6 O at 1.91–2.15 Å
O ×2 at 0.3170 0.7500 0.6855; neighbours 2 Sb at 1.91 Å, 1 K at 2.78 Å
O ×4 at 0.9477 0.3502 0.0551; neighbours 2 Sb at 1.92 Å
O ×4 at 0.4856 0.6129 0.5157; neighbours 2 Sb at 1.89–1.97 Å, 1 K at 2.63 Å
O ×4 at 0.1897 0.5002 0.1887; neighbours 3 Sb at 2.04–2.06 Å
O ×4 at 0.5675 0.6316 0.0242; neighbours 2 Sb at 1.91–1.95 Å, 1 K at 2.70 Å
O ×4 at 0.0236 0.3675 0.5696; neighbours 2 Sb at 1.91–1.95 Å, 1 K at 2.70 Å
O ×4 at 0.2729 0.5101 0.7246; neighbours 3 Sb at 2.01–2.15 Å
Volume 243.7 Å³ per formula unit, formation energy -1.660 eV/atom

Crystal structure (±0.03 eV per atom)

Sb3Cl11F4
Space group P2_1/c (No. 14), 72 atoms in the conventional cell
Cell: a = 9.228 Å, b = 16.393 Å, c = 13.432 Å, β = 117.48 °
Sb ×4 at 0.2902 0.9270 0.2859; neighbours 2 F at 2.10 Å, 4 Cl at 2.29 Å
Sb ×4 at 0.1902 0.6857 0.2028; neighbours 3 F at 1.87–2.05 Å, 3 Cl at 2.28 Å
Sb ×4 at 0.1867 0.3431 0.3671; neighbours 2 F at 2.11 Å, 4 Cl at 2.29 Å
Cl ×4 at 0.0498 0.5721 0.1090; neighbours 1 Sb at 2.29 Å
Cl ×4 at 0.4510 0.6444 0.2550; neighbours 1 Sb at 2.28 Å
Cl ×4 at 0.2580 0.9288 0.1067; neighbours 1 Sb at 2.29 Å
Cl ×4 at 0.7560 0.5638 0.2074; neighbours 1 Sb at 2.29 Å
Cl ×4 at 0.2754 0.8951 0.4467; neighbours 1 Sb at 2.29 Å
Cl ×4 at 0.6001 0.7529 0.0561; neighbours 1 Sb at 2.29 Å
Cl ×4 at 0.1563 0.3586 0.5255; neighbours 1 Sb at 2.29 Å
Cl ×4 at 0.5697 0.9215 0.3678; neighbours 1 Sb at 2.29 Å
Cl ×4 at 0.1876 0.6648 0.3700; neighbours 1 Sb at 2.28 Å
Cl ×4 at 0.1289 0.3174 0.1852; neighbours 1 Sb at 2.29 Å
Cl ×4 at 0.6764 0.9627 0.1155; neighbours 1 Sb at 2.29 Å
F ×4 at 0.0375 0.9062 0.2081; neighbours 2 Sb at 2.10 Å
F ×4 at 0.1663 0.7350 0.0708; neighbours 1 Sb at 1.87 Å
F ×4 at 0.0258 0.2440 0.3404; neighbours 2 Sb at 2.04–2.12 Å
F ×4 at 0.2797 0.7993 0.2656; neighbours 2 Sb at 2.05–2.11 Å
Volume 450.7 Å³ per formula unit, formation energy -22.50 eV per formula unit